Crystal structures (calculated, from a machine-learned potential, ±1.2 kcal/mol per atom)

KGdH2S2O9
Space group P2_1/c (No. 14), 60 atoms in the conventional cell
Cell: a = 10.125 Å, b = 8.187 Å, c = 10.279 Å, β = 118.92 °
K ×4 at 0.7936 0.8323 0.8161; neighbours 10 O at 2.68–3.48 Å
Gd ×4 at 0.2550 0.8586 0.5417; neighbours 8 O at 2.32–2.50 Å
H ×4 at 0.3164 0.9861 0.9748; neighbours 1 O at 0.97 Å
H ×4 at 0.4369 0.9542 0.1357; neighbours 1 O at 0.97 Å
S ×4 at 0.0502 0.8641 0.6838; neighbours 4 O at 1.46–1.48 Å
S ×4 at 0.5053 0.7057 0.9048; neighbours 4 O at 1.45–1.48 Å
O ×4 at 0.0830 0.7936 0.8272; neighbours 1 S at 1.46 Å, 1 Gd at 2.39 Å, 1 K at 2.89 Å
O ×4 at 0.0604 0.7382 0.5853; neighbours 1 S at 1.48 Å, 1 Gd at 2.43 Å, 1 K at 2.84 Å
O ×4 at 0.1604 0.9912 0.7002; neighbours 1 S at 1.48 Å, 1 Gd at 2.50 Å, 1 K at 2.85 Å
O ×4 at 0.8965 0.9318 0.6157; neighbours 1 S at 1.47 Å, 1 Gd at 2.35 Å, 2 K at 2.84–3.48 Å
O ×4 at 0.5991 0.5957 0.8698; neighbours 1 S at 1.47 Å, 1 Gd at 2.34 Å, 1 K at 3.00 Å
O ×4 at 0.4454 0.8305 0.7857; neighbours 1 S at 1.48 Å, 1 Gd at 2.32 Å, 1 K at 3.39 Å
O ×4 at 0.3753 0.8856 0.3971; neighbours 1 S at 1.48 Å, 1 Gd at 2.34 Å, 1 K at 3.07 Å
O ×4 at 0.5927 0.7830 0.0485; neighbours 1 S at 1.45 Å, 1 K at 2.68 Å
O ×4 at 0.3339 0.9257 0.0630; neighbours 2 H at 0.97 Å, 1 Gd at 2.44 Å, 1 K at 2.95 Å
Volume 186.4 Å³ per formula unit, formation energy −732 kcal/mol

MgGd2Mo2Cl2O8
Space group C2 (No. 5), 30 atoms in the conventional cell
Cell: a = 12.204 Å, b = 5.967 Å, c = 7.181 Å, β = 101.78 °
Gd ×4 at 0.1875 0.4572 0.8475; neighbours 6 O at 2.21–2.49 Å, 2 Cl at 2.85–3.62 Å
Mg ×2 at 0.5000 0.3001 0.0000; neighbours 4 O at 2.10 Å, 2 Cl at 2.54 Å
Mo ×4 at 0.3585 0.9716 0.7169; neighbours 4 O at 1.76–1.92 Å
Cl ×4 at 0.4237 0.5380 0.2380; neighbours 1 Mg at 2.54 Å, 2 Gd at 2.85–3.62 Å
O ×4 at 0.1843 0.4997 0.5315; neighbours 1 Mo at 1.76 Å, 1 Gd at 2.28 Å
O ×4 at 0.3172 0.7489 0.8570; neighbours 1 Mo at 1.80 Å, 2 Gd at 2.34–2.47 Å
O ×4 at 0.1666 0.7088 0.1154; neighbours 1 Mo at 1.92 Å, 1 Mg at 2.10 Å, 2 Gd at 2.29–2.49 Å
O ×4 at 0.4919 0.0454 0.2024; neighbours 1 Mo at 1.85 Å, 1 Mg at 2.12 Å, 1 Gd at 2.21 Å
Volume 256.0 Å³ per formula unit, formation energy −889 kcal/mol

CoCl6
Space group P1 (No. 1), 7 atoms in the conventional cell
Cell: a = 3.481 Å, b = 5.795 Å, c = 18.947 Å, α = 89.38 °, β = 89.69 °, γ = 89.97 °
Co ×1 at 0.8444 0.9998 1.0000; neighbours 6 Cl at 2.37–2.76 Å
Cl ×1 at 0.9507 0.0983 0.8046; neighbours 1 Cl at 1.99 Å
Cl ×1 at 0.9387 0.9020 0.1953; neighbours 1 Cl at 1.99 Å
Cl ×1 at 0.3439 0.2235 0.0498; neighbours 2 Co at 2.37 Å
Cl ×1 at 0.7845 0.7057 0.1149; neighbours 1 Cl at 1.99 Å, 1 Co at 2.76 Å
Cl ×1 at 0.3471 0.7764 0.9502; neighbours 2 Co at 2.37 Å
Cl ×1 at 0.7908 0.2942 0.8852; neighbours 1 Cl at 1.99 Å, 1 Co at 2.76 Å
Volume 382.2 Å³ per formula unit, formation energy −71 kcal/mol


Crystal structure (±0.05 eV per atom)

### Ru2Ge3
Space group Pbcn (No. 60), 40 atoms in the conventional cell
Cell: a = 11.403 Å, b = 9.209 Å, c = 5.701 Å
Ge ×8 at 0.3640 0.5998 0.5983; neighbours 5 Ru at 2.38–3.10 Å, 2 Ge at 2.84–2.87 Å
Ge ×8 at 0.1727 0.5681 0.9129; neighbours 5 Ru at 2.41–2.76 Å, 3 Ge at 2.80–2.87 Å
Ge ×8 at 0.4264 0.2195 0.5364; neighbours 5 Ru at 2.42–2.86 Å, 1 Ge at 2.80 Å
Ru ×4 at 0.5000 0.4271 0.7500; neighbours 6 Ge at 2.38–2.53 Å, 4 Ru at 3.07–3.15 Å
Ru ×4 at 0.5000 0.9539 0.7500; neighbours 8 Ge at 2.42–2.86 Å, 4 Ru at 2.97–3.10 Å
Ru ×8 at 0.2530 0.8123 0.7592; neighbours 8 Ge at 2.41–3.10 Å, 4 Ru at 3.07–3.10 Å
Volume 74.8 Å³ per formula unit, formation energy −1.88 eV per formula unit